Relaxed crystal structures (computed, ±0.03 eV per atom)

### Ni6EuS8
Space group R-3 (No. 148), 45 atoms in the conventional cell
Cell: a = 8.817 Å, c = 11.029 Å
Eu ×3; neighbours 8 S at 2.86–3.07 Å
Ni ×18; neighbours 5 S at 2.21–2.38 Å
S ×18; neighbours 4 Ni at 2.25–2.38 Å, 1 Eu at 3.07 Å
S ×6; neighbours 3 Ni at 2.21 Å, 1 Eu at 2.86 Å
Volume 247.5 Å³ per formula unit, formation energy -9.88 eV per formula unit

### CF
Space group P2_1/c (No. 14), 64 atoms in the conventional cell
Cell: a = 9.727 Å, b = 6.930 Å, c = 12.378 Å, β = 111.65 °
C ×4; neighbours 1 F at 1.33 Å, 2 C at 1.34–1.45 Å
C ×4; neighbours 1 F at 1.33 Å, 2 C at 1.34–1.45 Å
C ×4; neighbours 2 C at 1.33–1.45 Å, 1 F at 1.33 Å
C ×4; neighbours 1 F at 1.33 Å, 2 C at 1.34–1.45 Å
C ×4; neighbours 1 F at 1.33 Å, 2 C at 1.34–1.45 Å
C ×4; neighbours 2 C at 1.34–1.45 Å, 1 F at 1.34 Å
C ×4; neighbours 1 F at 1.33 Å, 2 C at 1.33–1.45 Å
C ×4; neighbours 2 C at 1.34–1.45 Å, 1 F at 1.34 Å
F ×4; neighbours 1 C at 1.33 Å
F ×4; neighbours 1 C at 1.33 Å
F ×4; neighbours 1 C at 1.33 Å
F ×4; neighbours 1 C at 1.34 Å
F ×4; neighbours 1 C at 1.33 Å
F ×4; neighbours 1 C at 1.33 Å
F ×4; neighbours 1 C at 1.33 Å
F ×4; neighbours 1 C at 1.34 Å
Volume 24.2 Å³ per formula unit, formation energy -1.60 eV per formula unit

### CsReS2
Space group Pnma (No. 62), 96 atoms in the conventional cell
Cell: a = 11.805 Å, b = 18.750 Å, c = 11.497 Å
Cs ×8; neighbours 7 S at 3.37–3.60 Å
Cs ×8; neighbours 8 S at 3.12–4.33 Å
Cs ×8; neighbours 9 S at 3.29–4.55 Å
Re ×4; neighbours 5 S at 2.40–2.43 Å, 4 Re at 2.61–2.64 Å
Re ×4; neighbours 5 S at 2.38–2.48 Å, 4 Re at 2.62–2.64 Å
Re ×4; neighbours 5 S at 2.39–2.49 Å, 4 Re at 2.58–2.67 Å
Re ×4; neighbours 5 S at 2.40–2.47 Å, 4 Re at 2.58–2.65 Å
Re ×8; neighbours 5 S at 2.42–2.44 Å, 4 Re at 2.61–2.67 Å
S ×8; neighbours 3 Re at 2.40–2.42 Å, 3 Cs at 3.39–3.60 Å
S ×8; neighbours 3 Re at 2.39–2.43 Å, 4 Cs at 3.12–4.41 Å
S ×8; neighbours 3 Re at 2.38–2.42 Å, 3 Cs at 3.29–3.61 Å
S ×8; neighbours 3 Re at 2.40–2.43 Å, 4 Cs at 3.45–4.33 Å
S ×8; neighbours 1 Re at 2.44 Å, 6 Cs at 3.32–4.55 Å
S ×4; neighbours 2 Re at 2.43–2.47 Å, 4 Cs at 3.41–3.47 Å
S ×4; neighbours 2 Re at 2.48 Å, 4 Cs at 3.45–3.60 Å
Volume 106.0 Å³ per formula unit, formation energy -3.77 eV per formula unit